Crystal structures (calculated, from a machine-learned potential, ±0.05 eV per atom)

### H4NBr
Space group P-43m (No. 215), 6 atoms in the conventional cell
Cell: a = 3.992 Å
H ×4; neighbours 1 N at 1.03 Å
Br ×1
N ×1; neighbours 4 H at 1.03 Å
Volume 63.6 Å³ per formula unit, formation energy -3.39 eV per formula unit
Same arrangement of atoms: H4NCl

---

### TiTaAlC
Space group P-3m1 (No. 164), 8 atoms in the conventional cell
Cell: a = 3.066 Å, c = 13.756 Å
Ta ×2; neighbours 3 C at 2.17 Å, 3 Al at 2.86 Å, 9 Ta at 3.06 Å
Ti ×2; neighbours 3 C at 2.11 Å, 3 Al at 2.85 Å, 9 Ti at 2.90–3.07 Å
Al ×2; neighbours 3 Ti at 2.85 Å, 3 Ta at 2.86 Å
C ×1; neighbours 6 Ta at 2.17 Å
C ×1; neighbours 6 Ti at 2.11 Å
Volume 56.0 Å³ per formula unit, formation energy -2.77 eV per formula unit
Same arrangement of atoms: TiNbAlC

---

### CrH13P2N2O10
Space group P-1 (No. 2), 56 atoms in the conventional cell
Cell: a = 6.999 Å, b = 8.204 Å, c = 9.568 Å, α = 104.93 °, β = 99.78 °, γ = 102.88 °
Cr ×2; neighbours 4 O at 1.93–2.00 Å, 2 N at 2.06 Å
P ×2; neighbours 4 O at 1.50–1.59 Å
P ×2; neighbours 4 O at 1.50–1.64 Å
H ×2; neighbours 1 O at 1.04 Å
H ×2; neighbours 1 O at 0.98 Å
H ×2; neighbours 1 O at 0.98 Å
H ×2; neighbours 1 O at 0.98 Å
H ×2; neighbours 1 O at 1.01 Å
H ×2; neighbours 1 N at 1.01 Å
H ×2; neighbours 1 N at 1.02 Å
H ×2; neighbours 1 N at 1.02 Å
H ×2; neighbours 1 N at 1.02 Å
H ×2; neighbours 1 N at 1.02 Å
H ×2; neighbours 1 N at 1.02 Å
H ×2; neighbours 1 O at 0.97 Å
H ×2; neighbours 1 O at 0.97 Å
N ×2; neighbours 3 H at 1.01 Å, 1 Cr at 2.07 Å
N ×2; neighbours 3 H at 1.02 Å, 1 Cr at 2.06 Å
O ×2; neighbours 1 P at 1.51 Å, 1 Cr at 1.96 Å
O ×2; neighbours 1 P at 1.50 Å
O ×2; neighbours 1 H at 1.04 Å, 1 P at 1.56 Å
O ×2; neighbours 2 P at 1.59–1.64 Å
O ×2; neighbours 1 P at 1.53 Å, 1 Cr at 1.93 Å
O ×2; neighbours 1 P at 1.50 Å
O ×2; neighbours 1 P at 1.51 Å
O ×2; neighbours 2 H at 0.98 Å, 1 Cr at 2.00 Å
O ×2; neighbours 2 H at 0.98–1.01 Å, 1 Cr at 1.99 Å
O ×2; neighbours 2 H at 0.97 Å
Volume 251.1 Å³ per formula unit, formation energy -38.79 eV per formula unit